Mixtures of solids and their lowest-energy products at 0 K (calculated)

Rb2O + Ac2O3: no products of lower energy found
HoBr3 + DyBr3: no products of lower energy found